Solid-state reactions, energies at 0 K (computed, from a machine-learned potential)

7 Li2S + 2 MnS ⟶ Li14Mn2S9   0.46 ± 0.6 eV
CsCl + PdCl2 ⟶ CsPdCl3   -0.24 ± 0.04 eV
TiO2 + 4 Na2O ⟶ Na8TiO6   -1.86 ± 0.2 eV
V2O5 + 2 SO3 ⟶ V2S2O11   -1.91 ± 0.3 eV
2 MnO + NiO ⟶ NiMn2O3   0.02 ± 0.1 eV
4 GeO2 + BaO ⟶ BaGe4O9   -1.98 ± 0.2 eV

Li2S + 2 RbF → 2 LiF + Rb2S   -28 ± 15 kJ/mol
2 Cd3N2 + 3 ZrI4 → 6 CdI2 + Zr3N4   -1332 ± 80 kJ/mol
3 MgS + 2 NdBr3 → 3 MgBr2 + Nd2S3   -10 ± 30 kJ/mol
3 Cs2S + Y2O3 → 3 Cs2O + Y2S3   814 ± 30 kJ/mol
Ag2S + ZnSe → Ag2Se + ZnS   -35 ± 14 kJ/mol
3 CaBr2 + 2 LuI3 → 3 CaI2 + 2 LuBr3   -17 ± 12 kJ/mol
3 ZnI2 + 2 GaCl3 → 3 ZnCl2 + 2 GaI3   -14 ± 12 kJ/mol
3 BeCl2 + La2S3 → 3 BeS + 2 LaCl3   -220 ± 30 kJ/mol
AlF3 + NdBr3 → AlBr3 + NdF3   160 ± 6 kJ/mol
2 Lu2S3 + 3 ZrCl4 → 4 LuCl3 + 3 ZrS2   -105 ± 60 kJ/mol